Relaxed crystal structure (calculated, ±0.03 eV per atom)

Cs2Hg3I8
Space group Cm (No. 8), 26 atoms in the conventional cell
Cell: a = 7.298 Å, b = 21.618 Å, c = 7.601 Å, β = 109.88 °
Cs ×4 at 0.7397 0.6310 0.5546; neighbours 9 I at 3.80–4.66 Å
Hg ×2 at 0.0127 0.0000 0.0070; neighbours 4 I at 2.69–2.95 Å
Hg ×4 at 0.3679 0.6942 0.9188; neighbours 4 I at 2.71–2.86 Å
I ×2 at 0.8652 0.5000 0.2777; neighbours 1 Hg at 2.69 Å, 2 Cs at 3.82 Å
I ×2 at 0.4215 0.5000 0.6324; neighbours 1 Hg at 2.70 Å, 2 Cs at 3.83 Å
I ×4 at 0.7841 0.6916 0.0614; neighbours 2 Hg at 2.84 Å, 2 Cs at 3.98–4.09 Å
I ×4 at 0.2316 0.6932 0.5402; neighbours 1 Hg at 2.71 Å, 3 Cs at 3.80–3.91 Å
I ×4 at 0.7677 0.9053 0.0977; neighbours 2 Hg at 2.77–2.95 Å, 2 Cs at 4.05–4.66 Å
Volume 563.9 Å³ per formula unit, formation energy -10.74 eV per formula unit